## Crystal structures of NaClO4 (calculated, ±0.9 kcal/mol)

a) I-42m, 77.0 Å³ per formula unit, relative energy 0.4 kcal/mol; a = 4.932 Å, c = 6.330 Å
   Na (0.500, 0.500, 0.500): 8 O at 2.47–2.60 Å, 6 Cl at 3.16–3.49 Å
   Cl (0.500, 0.500, 0.000): 4 O at 1.44 Å, 6 Na at 3.16–3.49 Å
   O (0.168, 0.168, 0.633): 1 Cl at 1.44 Å, 2 Na at 2.47–2.60 Å
b) F-43m, 93.9 Å³ per formula unit, relative energy 18.9 kcal/mol; a = 7.216 Å
   Na (0.750, 0.250, 0.250): 12 O at 3.02 Å
   Cl (0.250, 0.750, 0.750): 4 O at 1.44 Å
   O (0.365, 0.635, 0.865): 1 Cl at 1.44 Å, 3 Na at 3.02 Å
c) Cmcm, 77.6 Å³ per formula unit, relative energy 0.0 kcal/mol; a = 6.991 Å, b = 6.346 Å, c = 6.997 Å
   Na (0.500, 0.659, 0.250): 8 O at 2.36–2.62 Å, 4 Cl at 3.16–3.50 Å
   Cl (0.500, 0.161, 0.250): 4 O at 1.44 Å, 4 Na at 3.16–3.50 Å
   O (0.167, 0.472, 0.750): 1 Cl at 1.44 Å, 2 Na at 2.47–2.62 Å
   O (0.500, 0.295, 0.084): 1 Cl at 1.44 Å, 2 Na at 2.36–2.59 Å
d) Pnma, 73.6 Å³ per formula unit, relative energy 2.1 kcal/mol; a = 7.749 Å, b = 5.414 Å, c = 7.022 Å
   Na (0.303, 0.250, 0.695): 8 O at 2.42–2.99 Å, 4 Cl at 3.33–3.44 Å
   Cl (0.948, 0.250, 0.321): 4 O at 1.43–1.44 Å, 4 Na at 3.33–3.44 Å
   O (0.604, 0.250, 0.071): 1 Cl at 1.43 Å, 1 Na at 2.42 Å
   O (0.558, 0.532, 0.702): 1 Cl at 1.44 Å, 2 Na at 2.50–2.54 Å
   O (0.300, 0.250, 0.054): 1 Cl at 1.44 Å, 3 Na at 2.52–2.99 Å

---

## Crystal structures of NaCo2H3S2O10 (±12 kJ/mol)

1) Cm, 178.6 Å³ per formula unit, energy above the lowest 0.0 kJ/mol; a = 8.624 Å, b = 6.253 Å, c = 7.330 Å, β = 115.4 °
   Na: 8 O at 2.40–2.78 Å
   Co: 6 O at 1.97–2.17 Å
   H: 1 O at 0.97–1.07 Å
   S: 4 O at 1.44–1.51 Å
   O: 0 to 1 S at 1.44–1.51 Å, 0 to 1 Na at 2.40–2.78 Å, 0 to 2 H at 0.97–1.07 Å, 0 to 2 Co at 1.97–2.17 Å
2) P1, 213.5 Å³ per formula unit, energy above the lowest 1045.2 kJ/mol; a = 5.935 Å, b = 6.298 Å, c = 6.559 Å, α = 97.4 °, β = 105.7 °, γ = 110.9 °
   Na: 6 O at 2.35–2.63 Å
   Co: 5 to 6 O at 1.72–2.26 Å
   H: 1 O at 0.97–0.99 Å
   S: 2 to 3 O at 1.52–1.56 Å
   O: 0 to 1 H at 0.97–0.99 Å, 0 to 1 O at 1.45–1.47 Å, 0 to 2 Co at 1.72–2.26 Å, 0 to 1 Na at 2.35–2.63 Å, 0 to 1 S at 1.52–1.56 Å

---

## Crystal structures of NaCo2Mo2O10 (±7 meV/atom)

a) P-1, 191.3 Å³ per formula unit, relative energy 0 meV/atom; a = 5.470 Å, b = 5.742 Å, c = 7.563 Å, α = 68.0 °, β = 71.5 °, γ = 61.8 °
   Na: 6 O at 2.34–2.65 Å
   Co: 6 O at 1.75–2.09 Å
   Mo: 5 O at 1.70–2.57 Å
   O: 0 to 2 Co at 1.75–2.09 Å, 0 to 2 Mo at 1.70–2.57 Å, 0 to 1 Na at 2.34–2.65 Å

b) C2/m, 194.6 Å³ per formula unit, relative energy 5 meV/atom; a = 9.784 Å, b = 5.810 Å, c = 7.788 Å, β = 118.5 °
   Na: 6 O at 2.35–2.73 Å
   Co: 6 O at 1.78–2.08 Å
   Mo: 5 O at 1.70–2.74 Å
   O: 0 to 2 Co at 1.78–2.08 Å, 0 to 2 Mo at 1.70–2.74 Å, 0 to 1 Na at 2.35–2.73 Å